Mixtures of solids and their lowest-energy products at 0 K (computed)

IrF3 + CF4: no products of lower energy found
GeBr2 + WBr6 = GeBr4 + WBr4   -1.36 ± 0.07 eV